Relaxed crystal structures (computed, from a machine-learned potential, ±0.05 eV/atom)

PmTm
Space group P-6m2 (No. 187), 2 atoms in the conventional cell
Cell: a = 3.548 Å, c = 5.717 Å
Pm ×1; neighbours 6 Tm at 3.52 Å, 6 Pm at 3.55 Å
Tm ×1; neighbours 6 Pm at 3.52 Å, 6 Tm at 3.55 Å
Volume 62.3 Å³ per formula unit, formation energy 0.008 eV/atom
Same arrangement of atoms: TcRh, VGa, SrEu, MnZn

Pm3Tm
Space group I4/mmm (No. 139), 8 atoms in the conventional cell
Cell: a = 5.027 Å, c = 10.014 Å
Pm ×4; neighbours 8 Pm at 3.55 Å, 4 Tm at 3.55 Å
Pm ×2; neighbours 8 Pm at 3.55 Å, 4 Tm at 3.55 Å
Tm ×2; neighbours 12 Pm at 3.55 Å
Volume 126.5 Å³ per formula unit, formation energy 0.020 eV/atom
Same arrangement of atoms: KNd3, Li3Mg, LiAg3, Na3Tl

Pm3Tm
Space group P6_3/mmc (No. 194), 8 atoms in the conventional cell
Cell: a = 7.178 Å, c = 5.746 Å
Pm ×6; neighbours 4 Tm at 3.53–3.59 Å, 8 Pm at 3.55–3.62 Å
Tm ×2; neighbours 12 Pm at 3.53–3.59 Å
Volume 128.2 Å³ per formula unit, formation energy 0.011 eV/atom
Same arrangement of atoms: CaNd3, Pr3Er, Mg3Fe, Ba3Ce

PmTm3
Space group Pm-3m (No. 221), 4 atoms in the conventional cell
Cell: a = 4.951 Å
Pm ×1; neighbours 12 Tm at 3.50 Å, 6 Pm at 4.95 Å
Tm ×3; neighbours 4 Pm at 3.50 Å, 8 Tm at 3.50 Å
Volume 121.3 Å³ per formula unit, formation energy 0.030 eV/atom
Same arrangement of atoms: CeRh3, NdEr3, SmSn3, UMn3